Crystal structure (computed, from a machine-learned potential, ±0.03 eV per atom)

MgDy2S4
Space group Pnma (No. 62), 28 atoms in the conventional cell
Cell: a = 12.576 Å, b = 3.827 Å, c = 13.226 Å
Dy ×4 at 0.1188 0.7500 0.0763; neighbours 6 S at 2.68–2.79 Å
Dy ×4 at 0.1361 0.7500 0.7059; neighbours 6 S at 2.64–2.82 Å
Mg ×4 at 0.1124 0.2500 0.4517; neighbours 5 S at 2.54–2.62 Å
S ×4 at 0.0081 0.2500 0.6162; neighbours 3 Mg at 2.54–2.60 Å, 2 Dy at 2.77 Å
S ×4 at 0.0264 0.7500 0.8842; neighbours 4 Dy at 2.70–2.79 Å
S ×4 at 0.2272 0.7500 0.2506; neighbours 3 Dy at 2.64–2.68 Å
S ×4 at 0.2626 0.2500 0.0159; neighbours 2 Mg at 2.62 Å, 3 Dy at 2.75–2.82 Å
Volume 159.1 Å³ per formula unit, formation energy -14.87 eV per formula unit